Crystal structures of Al2H8Si3N2O10 (computed, machine-learned potential, ±7 meV/atom)

a) P2_1, 267.6 Å³ per formula unit, relative energy 0 meV/atom
   Al: 4 O at 1.72–1.76 Å
   Si: 4 O at 1.59–1.65 Å
   H: 1 N at 1.02–1.04 Å
   N: 4 H at 1.02–1.04 Å
   O: 1 to 2 Si at 1.59–1.65 Å, 0 to 1 Al at 1.72–1.76 Å

b) Fdd2, 266.6 Å³ per formula unit, relative energy 1 meV/atom
   Al: 4 O at 1.73–1.75 Å
   Si: 4 O at 1.60–1.64 Å
   H: 1 N at 1.02 Å
   N: 4 H at 1.02 Å
   O: 1 to 2 Si at 1.60–1.64 Å, 0 to 1 Al at 1.73–1.75 Å


Relaxed crystal structures (±0.05 eV/atom)

### Na3AlH6
Space group P2_1/c (No. 14), 20 atoms in the conventional cell
Cell: a = 5.291 Å, b = 5.480 Å, c = 9.263 Å, β = 124.79 °
Na ×2 at 0.0000 0.5000 0.5000; neighbours 6 H at 2.20–2.25 Å
Na ×4 at 0.7425 0.5477 0.7530; neighbours 8 H at 2.25–2.76 Å
Al ×2 at 0.5000 0.5000 0.0000; neighbours 6 H at 1.74–1.76 Å
H ×4 at 0.6003 0.7330 0.4379; neighbours 1 Al at 1.76 Å, 4 Na at 2.25–2.76 Å
H ×4 at 0.2730 0.6706 0.0439; neighbours 1 Al at 1.74 Å, 4 Na at 2.20–2.64 Å
H ×4 at 0.8161 0.5457 0.2169; neighbours 1 Al at 1.75 Å, 3 Na at 2.23–2.32 Å
Volume 110.3 Å³ per formula unit, formation energy -0.252 eV/atom

### Na3AlH6
Space group Pbcm (No. 57), 80 atoms in the conventional cell
Cell: a = 5.386 Å, b = 9.204 Å, c = 17.523 Å
Na ×8 at 0.2999 0.0978 0.8476; neighbours 8 H at 2.21–2.86 Å
Na ×8 at 0.7479 0.5801 0.4465; neighbours 11 H at 2.31–2.94 Å
Na ×8 at 0.1936 0.7370 0.3351; neighbours 8 H at 2.19–2.77 Å
Al ×4 at 0.7818 0.2500 0.5000; neighbours 6 H at 1.73–1.77 Å
Al ×4 at 0.7450 0.5672 0.2500; neighbours 6 H at 1.74–1.78 Å
H ×8 at 0.9791 0.8042 0.0630; neighbours 1 Al at 1.77 Å, 5 Na at 2.22–2.94 Å
H ×8 at 0.2222 0.5835 0.4540; neighbours 1 Al at 1.73 Å, 5 Na at 2.31–2.83 Å
H ×8 at 0.9568 0.9763 0.6786; neighbours 1 Al at 1.74 Å, 4 Na at 2.21–2.77 Å
H ×8 at 0.4415 0.6823 0.9364; neighbours 1 Al at 1.75 Å, 5 Na at 2.23–2.80 Å
H ×4 at 0.1393 0.2517 0.7500; neighbours 1 Al at 1.78 Å, 4 Na at 2.33–2.38 Å
H ×4 at 0.6264 0.1115 0.7500; neighbours 1 Al at 1.76 Å, 4 Na at 2.26–2.46 Å
H ×8 at 0.4653 0.3894 0.6778; neighbours 1 Al at 1.74 Å, 4 Na at 2.19–2.86 Å
Volume 108.6 Å³ per formula unit, formation energy -0.240 eV/atom